Relaxed crystal structure (calculated, ±0.7 kcal/mol per atom)

RbMgInMo2O8
Space group Cm (No. 8), 26 atoms in the conventional cell
Cell: a = 8.359 Å, b = 6.116 Å, c = 8.427 Å, β = 103.96 °
Rb ×2; neighbours 9 O at 2.83–3.68 Å
Mg ×2; neighbours 4 O at 1.91–1.99 Å
In ×2; neighbours 6 O at 2.10–2.23 Å
Mo ×2; neighbours 4 O at 1.79–1.88 Å
Mo ×2; neighbours 4 O at 1.79–1.83 Å
O ×4; neighbours 1 Mo at 1.88 Å, 1 Mg at 1.99 Å, 1 In at 2.23 Å
O ×2; neighbours 1 Mo at 1.79 Å, 1 In at 2.17 Å, 1 Rb at 3.09 Å
O ×2; neighbours 1 Mo at 1.79 Å, 1 In at 2.10 Å
O ×2; neighbours 1 Mo at 1.83 Å, 1 Mg at 1.91 Å, 3 Rb at 3.13–3.68 Å
O ×2; neighbours 1 Mo at 1.80 Å, 1 Mg at 1.98 Å, 1 Rb at 2.83 Å
O ×4; neighbours 1 Mo at 1.83 Å, 1 In at 2.12 Å, 2 Rb at 2.88–3.04 Å
Volume 209.0 Å³ per formula unit, formation energy -589 kcal/mol